Relaxed crystal structures (computed, from a machine-learned potential, ±0.05 eV per atom)

### MgTb4Ru
Space group F-43m (No. 216), 96 atoms in the conventional cell
Cell: a = 13.656 Å
Tb ×16 at 0.0947 0.0947 0.0947; neighbours 3 Ru at 2.83 Å, 9 Tb at 3.47–3.68 Å, 3 Mg at 3.52 Å
Tb ×24 at 0.4381 0.2500 0.7500; neighbours 2 Ru at 2.76 Å, 2 Mg at 3.53 Å, 10 Tb at 3.61–3.68 Å
Tb ×24 at 0.8108 0.5000 0.0000; neighbours 2 Mg at 3.31 Å, 2 Ru at 3.47 Å, 10 Tb at 3.47–3.65 Å
Mg ×16 at 0.3293 0.3293 0.3293; neighbours 3 Mg at 3.06 Å, 9 Tb at 3.31–3.53 Å
Ru ×16 at 0.3886 0.3886 0.8886; neighbours 9 Tb at 2.76–3.47 Å
Volume 159.2 Å³ per formula unit, formation energy -1.27 eV per formula unit
Same arrangement of atoms: Y4NiCd, MgPr4Ni, MgTb4Ir, MgCe4Ru

### MgVRu2
Space group Fm-3m (No. 225), 16 atoms in the conventional cell
Cell: a = 6.045 Å
Mg ×4 at 0.0000 0.5000 0.0000; neighbours 8 Ru at 2.62 Å, 6 V at 3.02 Å
V ×4 at 0.0000 0.0000 0.0000; neighbours 8 Ru at 2.62 Å, 6 Mg at 3.02 Å
Ru ×8 at 0.2500 0.2500 0.2500; neighbours 4 V at 2.62 Å, 4 Mg at 2.62 Å, 6 Ru at 3.02 Å
Volume 55.2 Å³ per formula unit, formation energy -0.63 eV per formula unit
Same arrangement of atoms: Zr2ReCu, Sc2RhPd, MnRh2In, Sc2AgHg

### MgS3
Space group Pmm2 (No. 25), 4 atoms in the conventional cell
Cell: a = 4.062 Å, b = 4.993 Å, c = 3.592 Å
Mg ×1 at 0.5000 0.0000 0.1272; neighbours 6 S at 2.60–2.74 Å
S ×1 at 0.0000 0.5000 0.5728; neighbours 4 S at 2.22–2.51 Å
S ×1 at 0.5000 0.5000 0.3264; neighbours 2 S at 2.22 Å, 2 Mg at 2.60 Å
S ×1 at 0.0000 0.0000 0.6403; neighbours 2 S at 2.51 Å, 4 Mg at 2.68–2.74 Å
Volume 72.8 Å³ per formula unit, formation energy -2.08 eV per formula unit

### MgS
Space group P6_3mc (No. 186), 4 atoms in the conventional cell
Cell: a = 4.011 Å, c = 6.411 Å
Mg ×2 at 0.6667 0.3333 0.4969; neighbours 4 S at 2.44 Å
S ×2 at 0.3333 0.6667 0.3782; neighbours 4 Mg at 2.44 Å
Volume 44.7 Å³ per formula unit, formation energy -3.42 eV per formula unit
Same arrangement of atoms: CuH, PbC, NiI, MnN

### MgS2
Space group P6_3/mmc (No. 194), 6 atoms in the conventional cell
Cell: a = 3.912 Å, c = 9.106 Å
Mg ×2 at 0.0000 0.0000 0.5000; neighbours 6 S at 2.57 Å
S ×4 at 0.6667 0.3333 0.3644; neighbours 1 S at 2.08 Å, 3 Mg at 2.57 Å
Volume 60.3 Å³ per formula unit, formation energy -3.17 eV per formula unit

### Tl6MgSb2S8
Space group P1 (No. 1), 17 atoms in the conventional cell
Cell: a = 6.212 Å, b = 6.313 Å, c = 12.318 Å, α = 85.97 °, β = 79.81 °, γ = 77.69 °
Mg ×1 at 0.7952 0.3968 0.1422; neighbours 3 S at 2.34–2.45 Å
Tl ×1 at 0.6135 0.5234 0.4882; neighbours 6 S at 2.96–3.62 Å
Tl ×1 at 0.1462 0.3210 0.7520; neighbours 7 S at 2.93–3.55 Å
Tl ×1 at 0.9641 0.0590 0.5509; neighbours 5 S at 2.82–3.47 Å
Tl ×1 at 0.9071 0.9285 0.9877; neighbours 4 S at 2.84–3.25 Å
Tl ×1 at 0.3714 0.1847 0.3576; neighbours 5 S at 3.06–3.46 Å
Tl ×1 at 0.4308 0.4033 0.0196; neighbours 4 S at 2.57–3.40 Å
Sb ×1 at 0.0313 0.7646 0.2524; neighbours 3 S at 2.41–2.46 Å
Sb ×1 at 0.6173 0.7746 0.7685; neighbours 4 S at 2.33–2.36 Å
S ×1 at 0.9874 0.8214 0.7524; neighbours 1 Sb at 2.35 Å, 4 Tl at 2.82–3.50 Å
S ×1 at 0.5077 0.9381 0.6035; neighbours 1 Sb at 2.36 Å, 5 Tl at 2.96–3.47 Å
S ×1 at 0.9331 0.1519 0.2853; neighbours 1 Mg at 2.41 Å, 1 Sb at 2.43 Å, 4 Tl at 3.06–3.57 Å
S ×1 at 0.6473 0.7174 0.2543; neighbours 1 Mg at 2.45 Å, 1 Sb at 2.46 Å, 2 Tl at 3.04–3.29 Å
S ×1 at 0.0837 0.6393 0.4370; neighbours 1 Sb at 2.41 Å, 4 Tl at 2.98–3.38 Å
S ×1 at 0.4147 0.9282 0.9313; neighbours 1 Sb at 2.33 Å, 5 Tl at 3.11–3.55 Å
S ×1 at 0.6084 0.4060 0.7802; neighbours 1 Sb at 2.33 Å, 4 Tl at 2.96–3.62 Å
S ×1 at 0.0302 0.4686 0.9788; neighbours 1 Mg at 2.34 Å, 3 Tl at 2.57–2.93 Å
Volume 464.2 Å³ per formula unit, formation energy -6.86 eV per formula unit

### Tl6MgSb2S8
Space group P1 (No. 1), 17 atoms in the conventional cell
Cell: a = 6.291 Å, b = 6.972 Å, c = 11.522 Å, α = 98.21 °, β = 95.77 °, γ = 109.02 °
Mg ×1 at 0.8972 0.3659 0.0995; neighbours 4 S at 2.38–2.58 Å
Tl ×1 at 0.4487 0.5194 0.5122; neighbours 6 S at 3.07–3.51 Å
Tl ×1 at 0.4196 0.6485 0.1807; neighbours 5 S at 2.78–3.52 Å
Tl ×1 at 0.0329 0.9047 0.4385; neighbours 4 S at 2.88–3.22 Å
Tl ×1 at 0.0370 0.9682 0.0608; neighbours 4 S at 2.71–3.55 Å
Tl ×1 at 0.1972 0.8599 0.7821; neighbours 5 S at 2.94–3.60 Å
Tl ×1 at 0.5504 0.6247 0.9089; neighbours 5 S at 2.95–3.62 Å
Sb ×1 at 0.7844 0.2473 0.7243; neighbours 4 S at 2.33–2.37 Å
Sb ×1 at 0.6711 0.2271 0.3176; neighbours 3 S at 2.40–2.49 Å
S ×1 at 0.0638 0.2612 0.2846; neighbours 1 Sb at 2.48 Å, 1 Mg at 2.58 Å, 4 Tl at 3.01–3.36 Å
S ×1 at 0.5315 0.9186 0.3977; neighbours 1 Sb at 2.40 Å, 4 Tl at 2.78–3.19 Å
S ×1 at 0.7549 0.9028 0.7133; neighbours 1 Sb at 2.33 Å, 4 Tl at 2.94–3.60 Å
S ×1 at 0.4181 0.2682 0.7121; neighbours 1 Sb at 2.35 Å, 3 Tl at 2.95–3.07 Å
S ×1 at 0.9599 0.4307 0.5859; neighbours 1 Sb at 2.33 Å, 3 Tl at 3.16–3.51 Å
S ×1 at 0.5379 0.0844 0.1017; neighbours 1 Mg at 2.47 Å, 1 Sb at 2.49 Å, 3 Tl at 2.96–3.55 Å
S ×1 at 0.8776 0.6834 0.1972; neighbours 1 Mg at 2.38 Å, 5 Tl at 2.71–3.62 Å
S ×1 at 0.0008 0.4482 0.9077; neighbours 1 Sb at 2.37 Å, 1 Mg at 2.46 Å, 3 Tl at 3.27–3.44 Å
Volume 467.0 Å³ per formula unit, formation energy -6.76 eV per formula unit

### MgScS3
Space group C2/m (No. 12), 20 atoms in the conventional cell
Cell: a = 7.372 Å, b = 11.305 Å, c = 6.319 Å, β = 122.21 °
Mg ×4 at 0.0000 0.3352 0.0000; neighbours 6 S at 2.48–2.87 Å
Sc ×4 at 0.7785 0.0000 0.7581; neighbours 6 S at 2.47–2.85 Å
S ×8 at 0.0501 0.1497 0.8150; neighbours 2 Sc at 2.50–2.85 Å, 2 Mg at 2.52–2.87 Å
S ×4 at 0.5800 0.0000 0.2957; neighbours 2 Sc at 2.47 Å, 2 Mg at 2.48 Å
Volume 111.4 Å³ per formula unit, formation energy -6.95 eV per formula unit